# Bond lengths by coordination number (calculated, from a machine-learned potential)

Ni(III)–N: neighbours 3; average length, median 1.81 Å; average length, middle 80% 1.79–1.81 Å; crystals 4; example Sr3NiN3. Ni(III)–N: neighbours 4; average length, median 1.91 Å; average length, middle 80% 1.88–1.94 Å; crystals 11; example Ca3Ni2N4.

* * *

# Polymorphs of Li3NiN2 (±4 kJ/mol)

1) Ia-3, 52.6 Å³ per formula unit, energy above the lowest 0.0 kJ/mol
   Li: 4 N at 2.04–2.15 Å
   Ni: 4 N at 1.92–1.95 Å
   N: 2 Ni at 1.92 Å, 6 Li at 2.10 Å
   N: 2 Ni at 1.95 Å, 6 Li at 2.04–2.15 Å
2) Imma, 63.6 Å³ per formula unit, energy above the lowest 57.1 kJ/mol
   Li: 4 N at 2.02–2.27 Å
   Li: 4 N at 1.92–2.42 Å
   Li: 4 N at 2.07–2.34 Å
   Ni: 2 N at 1.74 Å
   Ni: 2 N at 1.70 Å
   N: 1 Ni at 1.74 Å, 6 Li at 1.92–2.34 Å
   N: 1 Ni at 1.70 Å, 6 Li at 2.02–2.42 Å

* * *

# Bond lengths by coordination number

bond,neighbours,"average length, median (Å)","average length, middle 80% (Å)",crystals,example
Ni–N,4,1.94,1.88–2.07,51,Ca3Ni3N5
Pd–N,4,2.03,1.99–2.05,31,PdRuH15N9O11
Pt–N,4,2.04,1.95–2.07,31,PtH24N8Cl2

* * *

# Coordination of Ni by N alone, 202 crystal sites

| neighbours | share |
| --- | --- |
| 4 | 33% |
| 2 | 26% |
| 6 | 19% |
| 3 | 16% |
| 5 | 4% |
| other | 1% |

* * *

# Polymorphs of NiFe3N (±7 meV/atom)

a) Pm-3m, 53.9 Å³ per formula unit, energy above the lowest 0 meV/atom
   Fe: 2 N at 1.89 Å, 8 Fe at 2.67 Å, 4 Ni at 2.67 Å
   Ni: 12 Fe at 2.67 Å
   N: 6 Fe at 1.89 Å
b) Immm, 53.3 Å³ per formula unit, energy above the lowest 18 meV/atom
   Fe: 1 N at 1.92 Å, 6 Fe at 2.63–2.65 Å
   Fe: 2 N at 1.89 Å, 4 Fe at 2.63 Å
   Ni: 2 N at 1.86 Å
   N: 2 Ni at 1.86 Å, 4 Fe at 1.89–1.92 Å

* * *

# Polymorphs of NiNF3 (±3 kJ/mol)

1) Pm-3m, 55.1 Å³ per formula unit, relative energy 10.2 kJ/mol; a = 3.806 Å
   Ni: 6 F at 1.90 Å
   F: 2 Ni at 1.90 Å
2) P3m1, 60.2 Å³ per formula unit, relative energy 0.0 kJ/mol; a = 5.557 Å, c = 13.502 Å
   Ni: 6 F at 1.77–2.06 Å
   F: 2 Ni at 1.77–2.06 Å